Crystal structure (computed, from a machine-learned potential, ±5 kJ/mol per atom)

FeH10N2Cl5O
Space group Pnma (No. 62), 76 atoms in the conventional cell
Cell: a = 13.335 Å, b = 9.967 Å, c = 6.877 Å
Fe ×4 at 0.8738 0.7500 0.1770; neighbours 1 O at 2.11 Å, 5 Cl at 2.29–2.46 Å
H ×8 at 0.9650 0.1713 0.0514; neighbours 1 O at 0.97 Å
H ×8 at 0.8870 0.0808 0.6127; neighbours 1 N at 1.03 Å
H ×8 at 0.8983 0.5870 0.6068; neighbours 1 N at 1.03 Å
H ×8 at 0.8717 0.5091 0.8162; neighbours 1 N at 1.02 Å
H ×8 at 0.7857 0.5172 0.6425; neighbours 1 N at 1.02 Å
N ×8 at 0.8609 0.5078 0.6689; neighbours 4 H at 1.02 Å
Cl ×4 at 0.9932 0.7500 0.4498; neighbours 1 Fe at 2.46 Å
Cl ×8 at 0.8908 0.5114 0.1664; neighbours 1 Fe at 2.39 Å
Cl ×4 at 0.7651 0.7500 0.9180; neighbours 1 Fe at 2.30 Å
Cl ×4 at 0.7448 0.7500 0.3966; neighbours 1 Fe at 2.29 Å
O ×4 at 0.0039 0.2500 0.0169; neighbours 2 H at 0.97 Å, 1 Fe at 2.11 Å
Volume 228.5 Å³ per formula unit, formation energy -1529 kJ/mol